# Crystal structure (calculated, from a machine-learned potential, ±0.7 kcal/mol per atom)

### PbV6O11
Space group Cc (No. 9), 72 atoms in the conventional cell
Cell: a = 5.782 Å, b = 10.040 Å, c = 13.163 Å, β = 90.10 °
V ×4 at 0.9998 0.6652 0.7448
V ×4 at 0.0011 0.9983 0.6482
V ×4 at 0.4989 0.5019 0.3517
V ×4 at 0.7425 0.7515 0.5018
V ×4 at 0.9992 0.5036 0.0015
V ×4 at 0.2542 0.7515 0.5004
Pb ×4 at 0.9969 0.6707 0.2754
O ×4 at 0.4956 0.8348 0.0852
O ×4 at 0.0046 0.6650 0.9124
O ×4 at 0.2795 0.5750 0.7487
O ×4 at 0.5010 0.6514 0.2493
O ×4 at 0.7208 0.5747 0.7505
O ×4 at 0.5066 0.6696 0.5755
O ×4 at 0.2571 0.9171 0.5763
O ×4 at 0.7474 0.9159 0.5753
O ×4 at 0.2649 0.9120 0.9172
O ×4 at 0.9960 0.8219 0.4183
O ×4 at 0.7335 0.9130 0.9174
Volume 191.0 Å³ per formula unit, formation energy −996 kcal/mol


# Crystal structures (±3 kJ/mol per atom)

Pb3V2O8
Space group R-3m (No. 166), 39 atoms in the conventional cell
Cell: a = 5.650 Å, c = 20.048 Å
V ×6 at 0.6667 0.3333 0.7383; neighbours 4 O at 1.69–1.72 Å
Pb ×6 at 0.3333 0.6667 0.8676; neighbours 10 O at 2.40–2.90 Å
Pb ×3 at 0.3333 0.6667 0.6667; neighbours 6 O at 2.59 Å
O ×6 at 0.3333 0.6667 0.9874; neighbours 1 V at 1.69 Å, 1 Pb at 2.40 Å
O ×18 at 0.5007 0.4993 0.7670; neighbours 1 V at 1.72 Å, 4 Pb at 2.59–2.90 Å
Volume 184.8 Å³ per formula unit, formation energy -2367 kJ/mol
Same arrangement of atoms: Pb3P2O8

---

PbV2O6
Space group Pnma (No. 62), 36 atoms in the conventional cell
Cell: a = 9.701 Å, b = 3.651 Å, c = 12.656 Å
V ×4 at 0.7402 0.7500 0.4085; neighbours 6 O at 1.61–2.55 Å
V ×4 at 0.5056 0.7500 0.6252; neighbours 6 O at 1.64–2.72 Å
Pb ×4 at 0.3699 0.2500 0.8864; neighbours 9 O at 2.53–2.86 Å
O ×4 at 0.5198 0.2500 0.2465; neighbours 1 V at 1.64 Å, 2 Pb at 2.70 Å
O ×4 at 0.6933 0.2500 0.4322; neighbours 3 V at 1.91–2.06 Å, 1 Pb at 2.86 Å
O ×4 at 0.1042 0.2500 0.5251; neighbours 1 V at 1.73 Å, 3 Pb at 2.53 Å
O ×4 at 0.9678 0.2500 0.9113; neighbours 4 V at 1.92–2.72 Å
O ×4 at 0.3237 0.2500 0.3959; neighbours 2 V at 1.68–2.55 Å, 2 Pb at 2.62 Å
O ×4 at 0.2204 0.2500 0.7147; neighbours 1 V at 1.61 Å, 1 Pb at 2.61 Å
Volume 112.1 Å³ per formula unit, formation energy -1866 kJ/mol

---

Pb4V3O12
Space group I-43d (No. 220), 76 atoms in the conventional cell
Cell: a = 10.699 Å
V ×12 at 0.6250 0.5000 0.2500; neighbours 4 O at 1.72 Å
Pb ×16 at 0.4213 0.0787 0.9213; neighbours 6 O at 2.30–2.66 Å
O ×48 at 0.9429 0.6291 0.2137; neighbours 1 V at 1.72 Å, 2 Pb at 2.30–2.66 Å
Volume 306.1 Å³ per formula unit, formation energy -3370 kJ/mol
Same arrangement of atoms: Bi4Ge3O12, Bi4Si3O12